Relaxed crystal structures (calculated, ±0.05 eV per atom)

### Hg2SiO2F6
Space group P2_1/c (No. 14), 22 atoms in the conventional cell
Cell: a = 4.623 Å, b = 7.776 Å, c = 8.816 Å, β = 102.89 °
Si ×2 at 0.5000 0.0000 0.5000; neighbours 6 F at 1.65–1.75 Å
Hg ×4 at 0.7181 0.5712 0.6787; neighbours 2 O at 2.01–2.77 Å, 4 F at 2.11–2.65 Å
O ×4 at 0.8543 0.0404 0.0007; neighbours 1 O at 1.49 Å, 2 Hg at 2.01–2.77 Å
F ×4 at 0.6005 0.6606 0.8829; neighbours 1 Si at 1.75 Å, 1 Hg at 2.11 Å
F ×4 at 0.8362 0.9978 0.6131; neighbours 1 Si at 1.65 Å, 1 Hg at 2.50 Å
F ×4 at 0.4009 0.8508 0.6145; neighbours 1 Si at 1.67 Å, 2 Hg at 2.61–2.65 Å
Volume 154.4 Å³ per formula unit, formation energy -21.13 eV per formula unit

### EuCl2
Space group Pnma (No. 62), 12 atoms in the conventional cell
Cell: a = 7.442 Å, b = 4.466 Å, c = 8.898 Å
Eu ×4 at 0.2481 0.2500 0.3842; neighbours 9 Cl at 2.89–3.41 Å
Cl ×4 at 0.0239 0.2500 0.6665; neighbours 5 Eu at 3.02–3.41 Å
Cl ×4 at 0.3570 0.7500 0.5719; neighbours 4 Eu at 2.89–2.96 Å
Volume 73.9 Å³ per formula unit, formation energy -8.56 eV per formula unit

### Ni2As2O9
Space group P2_1/c (No. 14), 52 atoms in the conventional cell
Cell: a = 6.395 Å, b = 13.988 Å, c = 9.386 Å, β = 128.62 °
Ni ×4 at 0.3239 0.7523 0.8744; neighbours 6 O at 1.77–2.09 Å
Ni ×4 at 0.8231 0.8883 0.5997; neighbours 6 O at 1.75–2.10 Å
As ×4 at 0.8914 0.8120 0.9550; neighbours 4 O at 1.64–1.76 Å
As ×4 at 0.3892 0.9237 0.6595; neighbours 4 O at 1.64–1.74 Å
O ×4 at 0.9571 0.7895 0.8089; neighbours 1 As at 1.70 Å, 2 Ni at 2.09 Å
O ×4 at 0.1519 0.8380 0.1643; neighbours 1 As at 1.64 Å, 1 Ni at 2.00 Å
O ×4 at 0.6796 0.7276 0.9251; neighbours 1 As at 1.68 Å, 2 Ni at 2.04–2.07 Å
O ×4 at 0.6996 0.9175 0.8758; neighbours 2 As at 1.74–1.76 Å
O ×4 at 0.2956 0.0358 0.6190; neighbours 1 As at 1.64 Å, 1 Ni at 1.99 Å
O ×4 at 0.4462 0.8731 0.5233; neighbours 1 As at 1.69 Å, 2 Ni at 2.05–2.07 Å
O ×4 at 0.1872 0.8528 0.6712; neighbours 1 As at 1.69 Å, 2 Ni at 2.04–2.07 Å
O ×4 at 0.4837 0.8346 0.0573; neighbours 1 Ni at 1.77 Å
O ×4 at 0.9582 0.9862 0.7490; neighbours 1 Ni at 1.75 Å
Volume 164.0 Å³ per formula unit, formation energy -11.47 eV per formula unit

### Sm2AgTl
Space group Fm-3m (No. 225), 16 atoms in the conventional cell
Cell: a = 7.504 Å
Sm ×8 at 0.2500 0.7500 0.7500; neighbours 4 Tl at 3.25 Å, 4 Ag at 3.25 Å, 6 Sm at 3.75 Å
Tl ×4 at 0.5000 0.5000 0.0000; neighbours 8 Sm at 3.25 Å
Ag ×4 at 0.5000 0.5000 0.5000; neighbours 8 Sm at 3.25 Å
Volume 105.6 Å³ per formula unit, formation energy -1.67 eV per formula unit